## Crystal structure (computed, from a machine-learned potential, ±1.2 kcal/mol per atom)

NdNi2Si2
Space group I4/mmm (No. 139), 10 atoms in the conventional cell
Cell: a = 4.016 Å, c = 9.608 Å
Nd ×2 at 0.0000 0.0000 0.0000
Si ×4 at 0.5000 0.5000 0.1289
Ni ×4 at 0.5000 0.0000 0.2500
Volume 77.5 Å³ per formula unit, formation energy -96 kcal/mol